Relaxed crystal structures (computed, ±5 kJ/mol per atom)

### Cs6Na2Nb6H36O37
Space group R-3 (No. 148), 261 atoms in the conventional cell
Cell: a = 12.584 Å, c = 22.490 Å
Cs ×18; neighbours 11 O at 3.07–3.89 Å
Na ×6; neighbours 6 O at 2.37 Å
Nb ×18; neighbours 6 O at 1.80–2.36 Å
H ×18; neighbours 1 O at 0.98 Å
H ×18; neighbours 1 O at 0.98 Å
H ×18; neighbours 1 O at 0.99 Å
H ×18; neighbours 1 O at 0.97 Å
H ×18; neighbours 1 O at 0.98 Å
H ×18; neighbours 1 O at 0.98 Å
O ×18; neighbours 2 Nb at 1.99 Å, 2 Cs at 3.13–3.41 Å
O ×18; neighbours 1 Nb at 1.80 Å, 2 Cs at 3.21–3.89 Å
O ×18; neighbours 2 H at 0.98 Å, 1 Na at 2.37 Å, 2 Cs at 3.17–3.35 Å
O ×18; neighbours 2 H at 0.98 Å, 2 Cs at 3.41–3.54 Å
O ×18; neighbours 2 H at 0.97 Å, 1 Na at 2.37 Å, 2 Cs at 3.33–3.37 Å
O ×18; neighbours 2 Nb at 1.98 Å, 1 Cs at 3.07 Å
O ×3; neighbours 6 Nb at 2.36 Å
Volume 1028.0 Å³ per formula unit, formation energy -14497 kJ/mol

### CrNb3P6O24
Space group R3 (No. 146), 102 atoms in the conventional cell
Cell: a = 8.562 Å, c = 22.033 Å
Nb ×3; neighbours 6 O at 1.94–1.97 Å
Nb ×3; neighbours 6 O at 1.93–1.95 Å
Nb ×3; neighbours 6 O at 1.92–1.98 Å
Cr ×3; neighbours 6 O at 1.96 Å
P ×9; neighbours 4 O at 1.49–1.55 Å
P ×9; neighbours 4 O at 1.48–1.55 Å
O ×9; neighbours 1 P at 1.54 Å, 1 Nb at 1.95 Å
O ×9; neighbours 1 P at 1.55 Å, 1 Nb at 1.94 Å
O ×9; neighbours 1 P at 1.54 Å, 1 Nb at 1.93 Å
O ×9; neighbours 1 P at 1.49 Å, 1 Cr at 1.96 Å
O ×9; neighbours 1 P at 1.54 Å, 1 Nb at 1.97 Å
O ×9; neighbours 1 P at 1.48 Å, 1 Cr at 1.96 Å
O ×9; neighbours 1 P at 1.55 Å, 1 Nb at 1.92 Å
O ×9; neighbours 1 P at 1.53 Å, 1 Nb at 1.98 Å
Volume 466.3 Å³ per formula unit, formation energy -8610 kJ/mol

### PdN2Cl2
Space group C2/m (No. 12), 10 atoms in the conventional cell
Cell: a = 6.600 Å, b = 3.204 Å, c = 8.235 Å, β = 95.17 °
Pd ×2; neighbours 4 N at 1.99 Å
N ×4; neighbours 1 Cl at 1.65 Å, 2 Pd at 1.99 Å
Cl ×4; neighbours 1 N at 1.65 Å
Volume 86.7 Å³ per formula unit, formation energy 425 kJ/mol

### CaY2Fe4O8
Space group C2/m (No. 12), 30 atoms in the conventional cell
Cell: a = 10.624 Å, b = 6.228 Å, c = 7.348 Å, β = 129.62 °
Ca ×2; neighbours 6 O at 2.23–2.39 Å
Y ×4; neighbours 6 O at 2.17–2.45 Å
Fe ×4; neighbours 6 O at 1.95–2.51 Å
Fe ×2; neighbours 6 O at 1.89–2.53 Å
Fe ×2; neighbours 6 O at 2.04–2.24 Å
O ×8; neighbours 2 Y at 2.24–2.33 Å, 3 Fe at 2.24–2.53 Å, 1 Ca at 2.39 Å
O ×4; neighbours 3 Fe at 1.89–2.26 Å, 1 Ca at 2.23 Å, 1 Y at 2.45 Å
O ×4; neighbours 3 Fe at 1.95–2.04 Å, 1 Y at 2.17 Å
Volume 187.3 Å³ per formula unit, formation energy -3360 kJ/mol